# Crystal structures (calculated, ±0.05 eV per atom)

### Zr3N
Space group Cmmm (No. 65), 8 atoms in the conventional cell
Cell: a = 4.784 Å, b = 9.257 Å, c = 3.222 Å
Zr ×4 at 0.5000 0.3385 0.0000; neighbours 2 N at 2.20 Å
Zr ×2 at 0.5000 0.0000 0.5000; neighbours 2 N at 2.39 Å
N ×2 at 0.0000 0.0000 0.5000; neighbours 6 Zr at 2.20–2.39 Å
Volume 71.3 Å³ per formula unit, formation energy -3.93 eV per formula unit

---

### Ir2OsN10Cl10
Space group P1 (No. 1), 23 atoms in the conventional cell
Cell: a = 6.557 Å, b = 6.583 Å, c = 13.770 Å, α = 77.56 °, β = 77.25 °, γ = 71.75 °
Ir ×1 at 0.7295 0.7606 0.7558; neighbours 3 N at 1.71–1.86 Å, 2 Cl at 2.26–3.01 Å
Ir ×1 at 0.2358 0.2740 0.2434; neighbours 3 N at 1.71–1.86 Å, 2 Cl at 2.26–3.01 Å
Os ×1 at 0.0078 0.9922 0.0005; neighbours 6 Cl at 2.26–2.30 Å
N ×1 at 0.5328 0.6478 0.7207; neighbours 1 Cl at 1.66 Å, 1 Ir at 1.86 Å
N ×1 at 0.3492 0.4718 0.2769; neighbours 1 Cl at 1.66 Å, 1 Ir at 1.86 Å
N ×1 at 0.5704 0.9505 0.8288; neighbours 1 Ir at 1.71 Å
N ×1 at 0.9105 0.5589 0.8198; neighbours 1 Ir at 1.71 Å
N ×1 at 0.4406 0.0887 0.1822; neighbours 1 Ir at 1.71 Å
N ×1 at 0.0502 0.4288 0.1679; neighbours 1 Ir at 1.71 Å
N ×1 at 0.6415 0.8279 0.4217; neighbours 1 N at 1.10 Å
N ×1 at 0.7851 0.6864 0.4187; neighbours 1 N at 1.10 Å
N ×1 at 0.3211 0.2097 0.5821; neighbours 1 N at 1.10 Å
N ×1 at 0.1766 0.3501 0.5785; neighbours 1 N at 1.10 Å
Cl ×1 at 0.0498 0.0309 0.8279; neighbours 1 Os at 2.30 Å
Cl ×1 at 0.9727 0.9467 0.1730; neighbours 1 Os at 2.30 Å
Cl ×1 at 0.9040 0.9166 0.6130; neighbours 1 Ir at 2.26 Å
Cl ×1 at 0.0717 0.1102 0.3871; neighbours 1 Ir at 2.26 Å
Cl ×1 at 0.2262 0.2083 0.9832; neighbours 1 Os at 2.26 Å
Cl ×1 at 0.7847 0.7807 0.0177; neighbours 1 Os at 2.26 Å
Cl ×1 at 0.3029 0.6948 0.9986; neighbours 1 Os at 2.28 Å
Cl ×1 at 0.7124 0.2898 0.0024; neighbours 1 Os at 2.28 Å
Cl ×1 at 0.6278 0.3988 0.6917; neighbours 1 N at 1.66 Å, 1 Ir at 3.01 Å
Cl ×1 at 0.5967 0.3758 0.3084; neighbours 1 N at 1.66 Å, 1 Ir at 3.01 Å
Volume 543.6 Å³ per formula unit, formation energy 12.85 eV per formula unit

---

### MoAsO6
Space group P2_1/c (No. 14), 64 atoms in the conventional cell
Cell: a = 7.081 Å, b = 11.751 Å, c = 12.052 Å, β = 104.37 °
Mo ×4 at 0.0760 0.2828 0.2758; neighbours 5 O at 1.69–2.15 Å
Mo ×4 at 0.6326 0.2808 0.0793; neighbours 6 O at 1.69–2.61 Å
As ×4 at 0.6719 0.3780 0.8205; neighbours 3 O at 1.77–1.85 Å
As ×4 at 0.0838 0.1519 0.5060; neighbours 3 O at 1.79–1.81 Å
O ×4 at 0.4346 0.2013 0.0864; neighbours 1 Mo at 1.70 Å
O ×4 at 0.9439 0.3042 0.1052; neighbours 1 As at 1.81 Å, 2 Mo at 2.05–2.17 Å
O ×4 at 0.5740 0.4158 0.1052; neighbours 1 Mo at 1.69 Å
O ×4 at 0.2155 0.4006 0.2769; neighbours 1 Mo at 1.70 Å
O ×4 at 0.2209 0.1686 0.2773; neighbours 1 Mo at 1.69 Å
O ×4 at 0.7790 0.2259 0.2388; neighbours 1 As at 1.85 Å, 2 Mo at 2.05–2.15 Å
O ×4 at 0.6203 0.2805 0.9210; neighbours 1 As at 1.77 Å, 1 Mo at 1.89 Å
O ×4 at 0.8977 0.4277 0.9093; neighbours 2 As at 1.79 Å
O ×4 at 0.0444 0.2820 0.4266; neighbours 1 As at 1.79 Å, 1 Mo at 1.89 Å
O ×4 at 0.2293 0.5818 0.4543; neighbours 1 O at 1.28 Å, 1 Mo at 2.61 Å
O ×4 at 0.7328 0.0613 0.9377; neighbours 2 O at 1.25–1.28 Å
O ×4 at 0.8220 0.5197 0.4073; neighbours 1 O at 1.25 Å
Volume 121.4 Å³ per formula unit, formation energy -10.28 eV per formula unit

---

# Crystal structure

### Cs2PtC2
Space group P-3m1 (No. 164), 5 atoms in the conventional cell
Cell: a = 5.575 Å, c = 5.241 Å
Cs ×2 at 0.3333 0.6667 0.2749; neighbours 6 C at 3.26–3.69 Å, 3 Pt at 3.53 Å, 14 Cs at 3.99–5.57 Å
Pt ×1 at 0.0000 0.0000 0.0000; neighbours 2 C at 1.99 Å, 6 Cs at 3.53 Å
C ×2 at 0.0000 0.0000 0.3796; neighbours 1 C at 1.26 Å, 1 Pt at 1.99 Å, 6 Cs at 3.26–3.69 Å
Volume 141.1 Å³ per formula unit, formation energy -0.49 eV per formula unit